# Lowest-energy products of mixtures of solids, 0 K (calculated, machine-learned potential)

3 HfS2 + 4 Pm = Hf2S + HfS + 4 PmS   −993 ± 40 kJ/mol
AgF + BaF2: no products of lower energy found
HgTe + Dy2Te3: no products of lower energy found
3 HgS + 2 Rh = 3 Hg + Rh2S3   −135 ± 30 kJ/mol